## Crystal structures (calculated, from a machine-learned potential, ±5 kJ/mol per atom)

### La2Ni15In11
Space group Cm (No. 8), 56 atoms in the conventional cell
Cell: a = 12.093 Å, b = 12.359 Å, c = 7.995 Å, β = 131.08 °
La ×4 at 0.4950 0.7521 0.9952; neighbours 13 Ni at 3.23–4.05 Å, 11 In at 3.33–3.56 Å
In ×4 at 0.2007 0.8674 0.5306; neighbours 8 Ni at 2.56–2.82 Å, 3 In at 3.04–3.28 Å, 2 La at 3.33–3.56 Å
In ×4 at 0.8084 0.8613 0.4803; neighbours 7 Ni at 2.56–2.81 Å, 4 In at 2.99–3.43 Å, 2 La at 3.43–3.45 Å
In ×4 at 0.6809 0.1313 0.8637; neighbours 8 Ni at 2.58–2.84 Å, 3 In at 2.98–3.27 Å, 2 La at 3.37–3.54 Å
In ×4 at 0.3082 0.1398 0.1356; neighbours 7 Ni at 2.56–2.83 Å, 4 In at 2.95–3.46 Å, 2 La at 3.39–3.46 Å
In ×2 at 0.5404 0.0000 0.2026; neighbours 7 Ni at 2.58–2.92 Å, 4 In at 2.99–3.03 Å, 2 La at 3.35 Å
In ×2 at 0.9555 0.0000 0.1311; neighbours 6 Ni at 2.64–2.83 Å, 5 In at 2.93–3.04 Å, 2 La at 3.44 Å
In ×2 at 0.0464 0.0000 0.8701; neighbours 6 Ni at 2.61–2.81 Å, 5 In at 2.93–3.02 Å, 2 La at 3.45 Å
Ni ×4 at 0.5926 0.8269 0.4701; neighbours 5 Ni at 2.50–2.72 Å, 5 In at 2.59–2.79 Å, 2 La at 3.28–3.92 Å
Ni ×4 at 0.4086 0.8295 0.5308; neighbours 6 Ni at 2.46–2.80 Å, 4 In at 2.56–2.58 Å, 2 La at 3.27–4.03 Å
Ni ×4 at 0.5918 0.6742 0.7150; neighbours 5 Ni at 2.50–2.72 Å, 5 In at 2.58–2.71 Å, 2 La at 3.28–3.91 Å
Ni ×4 at 0.4125 0.6705 0.2854; neighbours 5 Ni at 2.48–2.80 Å, 5 In at 2.56–2.69 Å, 2 La at 3.23–4.05 Å
Ni ×2 at 0.7362 0.0000 0.1639; neighbours 4 Ni at 2.49–2.74 Å, 6 In at 2.58–2.83 Å, 2 La at 3.81 Å
Ni ×2 at 0.2663 0.0000 0.8431; neighbours 4 Ni at 2.49–2.70 Å, 6 In at 2.59–2.81 Å, 2 La at 3.75 Å
Ni ×2 at 0.2403 0.0000 0.3172; neighbours 4 Ni at 2.44–2.72 Å, 6 In at 2.63–2.71 Å, 2 La at 3.89 Å
Ni ×2 at 0.7633 0.0000 0.6868; neighbours 3 Ni at 2.48–2.67 Å, 7 In at 2.67–2.92 Å, 2 La at 3.82 Å
Ni ×2 at 0.0015 0.0000 0.5024; neighbours 6 Ni at 2.48–2.50 Å, 6 In at 2.61–2.81 Å
Ni ×2 at 0.5002 0.0000 0.5017; neighbours 7 Ni at 2.44–2.54 Å, 5 In at 2.73–2.83 Å
Ni ×2 at 0.4527 0.0000 0.7676; neighbours 6 Ni at 2.54–2.74 Å, 5 In at 2.82–2.89 Å, 2 La at 3.43 Å
Volume 450.3 Å³ per formula unit, formation energy -858 kJ/mol

---

### LaNi3In6
Space group Pmmn (No. 59), 20 atoms in the conventional cell, origin choice 2
Cell: a = 4.355 Å, b = 7.517 Å, c = 11.969 Å
La ×2 at 0.2500 0.2500 0.6785; neighbours 13 In at 3.29–3.85 Å, 6 Ni at 3.35–4.14 Å, 2 La at 4.35 Å
In ×4 at 0.7500 0.4564 0.8388; neighbours 3 Ni at 2.62–2.73 Å, 7 In at 3.03–3.28 Å, 2 La at 3.29 Å
In ×4 at 0.7500 0.5523 0.5836; neighbours 3 Ni at 2.68–2.70 Å, 6 In at 2.97–3.30 Å, 3 La at 3.35–3.47 Å
In ×2 at 0.7500 0.2500 0.2508; neighbours 3 Ni at 2.57 Å, 8 In at 3.28–3.30 Å, 2 La at 3.85 Å
In ×2 at 0.7500 0.7500 0.0117; neighbours 6 Ni at 2.53–2.71 Å, 6 In at 3.03–3.22 Å, 1 La at 3.71 Å
Ni ×2 at 0.2500 0.7500 0.5344; neighbours 7 In at 2.57–2.70 Å, 4 La at 3.35–4.14 Å
Ni ×4 at 0.7500 0.0750 0.0658; neighbours 7 In at 2.53–2.73 Å, 3 Ni at 2.63–2.91 Å, 1 La at 3.92 Å
Volume 195.9 Å³ per formula unit, formation energy -399 kJ/mol

---

### LaNi5In
Space group P6_3/mmc (No. 194), 28 atoms in the conventional cell
Cell: a = 4.923 Å, c = 19.870 Å
La ×2 at 0.6667 0.3333 0.2500; neighbours 18 Ni at 2.84–3.20 Å, 2 In at 3.27 Å, 6 La at 4.92 Å
La ×2 at 0.0000 0.0000 0.5000; neighbours 12 Ni at 2.99–3.25 Å, 6 In at 3.31 Å, 6 La at 4.92 Å
In ×4 at 0.6667 0.3333 0.0853; neighbours 10 Ni at 2.64–2.94 Å, 4 La at 3.27–3.31 Å
Ni ×4 at 0.6667 0.3333 0.5475; neighbours 3 Ni at 2.44 Å, 4 In at 2.64–2.94 Å, 3 La at 2.99 Å
Ni ×2 at 0.0000 0.0000 0.7500; neighbours 9 Ni at 2.49–2.84 Å, 3 La at 2.84 Å
Ni ×2 at 0.6667 0.3333 0.7500; neighbours 9 Ni at 2.49–2.84 Å, 3 La at 2.84 Å
Ni ×12 at 0.3317 0.1659 0.6472; neighbours 7 Ni at 2.44–2.49 Å, 2 In at 2.75 Å, 3 La at 3.20–3.25 Å
Volume 104.3 Å³ per formula unit, formation energy -215 kJ/mol